# Crystal structures (calculated, machine-learned potential, ±0.05 eV per atom)

HfVP
Space group Pnma (No. 62), 12 atoms in the conventional cell
Cell: a = 6.536 Å, b = 3.474 Å, c = 7.837 Å
Hf ×4 at 0.5399 0.2500 0.8317; neighbours 5 P at 2.63–2.80 Å, 6 V at 2.89–3.20 Å, 6 Hf at 3.20–3.51 Å
V ×4 at 0.6317 0.2500 0.4420; neighbours 4 P at 2.42–2.53 Å, 4 V at 2.61–3.47 Å, 6 Hf at 2.89–3.20 Å
P ×4 at 0.2611 0.2500 0.3617; neighbours 4 V at 2.42–2.53 Å, 5 Hf at 2.63–2.80 Å
Volume 44.5 Å³ per formula unit, formation energy -3.51 eV per formula unit

Ho3InC
Space group P1 (No. 1), 5 atoms in the conventional cell
Cell: a = 5.869 Å, b = 5.869 Å, c = 5.869 Å, α = 96.93 °, β = 95.58 °, γ = 96.44 °
Ho ×1 at 0.0039 0.6010 0.5978; neighbours 1 C at 2.17 Å, 2 In at 3.09 Å, 6 Ho at 3.52–4.03 Å
Ho ×1 at 0.5980 0.6031 0.0037; neighbours 1 C at 2.17 Å, 2 In at 3.09 Å, 6 Ho at 3.52–4.03 Å
Ho ×1 at 0.6017 0.0033 0.6037; neighbours 1 C at 2.17 Å, 2 In at 3.09 Å, 6 Ho at 3.52–4.01 Å
In ×1 at 0.4774 0.4727 0.4756; neighbours 6 Ho at 3.09 Å
C ×1 at 0.8189 0.8199 0.8192; neighbours 3 Ho at 2.17 Å
Volume 198.1 Å³ per formula unit, formation energy 2.71 eV per formula unit